## La2Si3O9 polymorphs (calculated, ±7 meV/atom)

1) C2/m, 154.6 Å³ per formula unit, energy above the lowest 14 meV/atom
   La: 11 O at 2.37–3.25 Å
   Si: 4 to 6 O at 1.58–1.88 Å, 0 to 1 Si at 2.60 Å
   O: 1 to 3 Si at 1.58–1.88 Å, 0 to 4 La at 2.37–3.25 Å
2) P6_3/m, 200.7 Å³ per formula unit, energy above the lowest 0 meV/atom
   La: 6 O at 2.39–2.49 Å
   Si: 4 O at 1.61–1.64 Å
   O: 1 to 2 Si at 1.61–1.64 Å, 0 to 2 La at 2.39–2.49 Å